## CsMg6Co polymorphs (calculated, machine-learned potential, ±5 kJ/mol)

1) Amm2, 213.6 Å³ per formula unit, energy above the lowest 39.9 kJ/mol
   Cs: 2 Cs at 3.21 Å, 16 Mg at 3.55–4.79 Å
   Mg: 1 Co at 2.55 Å, 7 Mg at 2.87–3.21 Å, 2 Cs at 3.86 Å
   Mg: 6 Mg at 3.21–3.34 Å, 4 Cs at 4.28 Å
   Mg: 2 Co at 2.69 Å, 7 Mg at 3.02–3.34 Å, 3 Cs at 3.55–4.79 Å
   Mg: 2 Co at 2.75 Å, 6 Mg at 3.09–3.21 Å, 2 Cs at 4.26 Å
   Co: 8 Mg at 2.55–2.75 Å, 2 Co at 3.21 Å
2) P4/mmm, 204.0 Å³ per formula unit, energy above the lowest 0.0 kJ/mol
   Cs: 2 Cs at 3.22 Å, 12 Mg at 3.87–3.98 Å
   Mg: 10 Mg at 3.22–3.32 Å, 2 Cs at 3.98 Å
   Mg: 2 Co at 2.65 Å, 8 Mg at 2.99–3.32 Å, 2 Cs at 3.87 Å
   Co: 8 Mg at 2.65 Å, 2 Co at 3.22 Å

* * *

## CsMg14Co polymorphs (±10 kJ/mol)

A) Amm2, 383.5 Å³ per formula unit, energy above the lowest 0.0 kJ/mol; a = 10.659 Å, b = 6.334 Å, c = 11.362 Å
   Cs: 14 Mg at 3.18–4.11 Å, 2 Co at 3.27 Å
   Mg: 6 to 12 Mg at 2.99–3.48 Å, 0 to 1 Co at 2.67–3.21 Å, 0 to 2 Cs at 3.18–4.11 Å
   Co: 8 Mg at 2.67–3.21 Å, 2 Cs at 3.27 Å
B) P-6m2, 384.1 Å³ per formula unit, energy above the lowest 13.3 kJ/mol; a = 6.450 Å, c = 10.659 Å
   Cs: 18 Mg at 3.23–4.51 Å
   Mg: 6 to 12 Mg at 2.99–3.36 Å, 0 to 2 Co at 2.93–3.23 Å, 0 to 3 Cs at 3.23–4.51 Å
   Co: 12 Mg at 2.93–3.23 Å

* * *

## Relaxed crystal structures (±1.2 kcal/mol per atom)

### CsCoCuS2
Space group I-4m2 (No. 119), 10 atoms in the conventional cell
Cell: a = 3.962 Å, c = 13.876 Å
Cs ×2 at 0.0000 0.0000 0.5000; neighbours 8 S at 3.54 Å
Co ×2 at 0.5000 0.0000 0.2500; neighbours 4 S at 2.37 Å
Cu ×2 at 0.0000 0.5000 0.2500; neighbours 4 S at 2.37 Å
S ×4 at 0.0000 0.0000 0.1561; neighbours 2 Co at 2.37 Å, 2 Cu at 2.37 Å, 4 Cs at 3.54 Å
Volume 108.9 Å³ per formula unit, formation energy -91 kcal/mol

---

### Li2Y5In9
Space group P4/nmm (No. 129), 64 atoms in the conventional cell, origin choice 2
Cell: a = 10.074 Å, c = 14.936 Å
Li ×4 at 0.7500 0.2500 0.8910; neighbours 8 In at 2.70–3.10 Å, 4 Y at 3.61 Å
Li ×4 at 0.2500 0.7500 0.4098; neighbours 1 Li at 2.69 Å, 6 In at 2.90–3.33 Å, 4 Y at 3.63 Å
Y ×8 at 0.0299 0.0299 0.6253; neighbours 9 In at 3.14–3.25 Å, 2 Li at 3.63 Å, 6 Y at 3.80–4.56 Å
Y ×8 at 0.0347 0.0347 0.1278; neighbours 9 In at 3.14–3.28 Å, 2 Li at 3.61 Å, 6 Y at 3.80–4.34 Å
Y ×2 at 0.2500 0.2500 0.2971; neighbours 9 In at 3.08–3.42 Å, 8 Y at 3.98–4.15 Å
Y ×2 at 0.7500 0.7500 0.1530; neighbours 10 In at 3.11–3.52 Å, 8 Y at 4.07–4.56 Å
In ×8 at 0.0280 0.2500 0.4702; neighbours 2 Li at 2.94–3.33 Å, 4 In at 3.12–3.25 Å, 5 Y at 3.21–3.42 Å
In ×8 at 0.5527 0.2500 0.2682; neighbours 2 Li at 2.90–3.10 Å, 3 In at 2.98–3.12 Å, 5 Y at 3.08–3.25 Å
In ×2 at 0.7500 0.7500 0.3715; neighbours 5 Y at 3.14–3.26 Å, 4 In at 3.25 Å
In ×2 at 0.2500 0.2500 0.0825; neighbours 4 In at 3.09 Å, 6 Y at 3.14–3.52 Å
In ×8 at 0.4640 0.7500 0.2318; neighbours 1 Li at 2.83 Å, 3 In at 2.98–3.13 Å, 5 Y at 3.11–3.26 Å
In ×8 at 0.7500 0.0144 0.0225; neighbours 2 Li at 2.70–3.08 Å, 4 In at 3.09–3.42 Å, 5 Y at 3.16–3.30 Å
Volume 378.9 Å³ per formula unit, formation energy -208 kcal/mol

---

### Mg6HfCr
Space group Amm2 (No. 38), 16 atoms in the conventional cell
Cell: a = 4.993 Å, b = 6.135 Å, c = 11.052 Å
Hf ×2 at 0.5000 0.5000 0.1729; neighbours 10 Mg at 3.04–3.18 Å, 2 Cr at 3.07 Å
Mg ×4 at 0.5000 0.2519 0.4214; neighbours 8 Mg at 3.04–3.14 Å, 2 Cr at 3.09–3.23 Å, 2 Hf at 3.14–3.18 Å
Mg ×4 at 0.0000 0.7497 0.0848; neighbours 8 Mg at 3.02–3.30 Å, 2 Cr at 3.06 Å, 2 Hf at 3.09 Å
Mg ×2 at 0.0000 0.0000 0.3200; neighbours 10 Mg at 3.02–3.30 Å, 2 Cr at 3.03 Å
Mg ×2 at 0.0000 0.5000 0.3299; neighbours 2 Hf at 3.04 Å, 10 Mg at 3.07–3.21 Å
Cr ×2 at 0.5000 0.0000 0.1646; neighbours 10 Mg at 3.03–3.23 Å, 2 Hf at 3.07 Å
Volume 169.3 Å³ per formula unit, formation energy 40 kcal/mol

* * *

## Relaxed crystal structures (±3 kJ/mol per atom)

### CsCoO2
Space group P2_12_12_1 (No. 19), 16 atoms in the conventional cell
Cell: a = 5.929 Å, b = 5.930 Å, c = 8.009 Å
Cs ×4 at 0.4997 0.7488 0.3750; neighbours 12 O at 3.08–3.87 Å
Co ×4 at 0.9996 0.2505 0.3750; neighbours 4 O at 1.84 Å
O ×4 at 0.5759 0.4994 0.7500; neighbours 2 Co at 1.84 Å, 6 Cs at 3.08–3.86 Å
O ×4 at 0.7488 0.1738 0.4991; neighbours 2 Co at 1.84 Å, 6 Cs at 3.08–3.87 Å
Volume 70.4 Å³ per formula unit, formation energy -547 kJ/mol

---

### Cs6Co2O7
Space group P2_1/c (No. 14), 30 atoms in the conventional cell
Cell: a = 7.172 Å, b = 9.735 Å, c = 12.007 Å, β = 125.59 °
Cs ×4 at 0.9122 0.2888 0.2850; neighbours 7 O at 2.99–3.75 Å
Cs ×4 at 0.4505 0.8540 0.0799; neighbours 7 O at 2.98–3.77 Å
Cs ×4 at 0.6957 0.9727 0.4421; neighbours 6 O at 2.89–3.45 Å
Co ×4 at 0.8251 0.6349 0.3696; neighbours 4 O at 1.78–1.86 Å
O ×4 at 0.0027 0.2869 0.0711; neighbours 1 Co at 1.79 Å, 6 Cs at 2.89–3.77 Å
O ×4 at 0.7674 0.5843 0.2096; neighbours 1 Co at 1.78 Å, 5 Cs at 2.91–3.22 Å
O ×2 at 0.0000 0.5000 0.5000; neighbours 2 Co at 1.86 Å, 4 Cs at 3.07–3.13 Å
O ×4 at 0.4348 0.1591 0.1430; neighbours 1 Co at 1.80 Å, 7 Cs at 3.07–3.75 Å
Volume 340.8 Å³ per formula unit, formation energy -2095 kJ/mol

---

### CsCoO2
Space group Cmce (No. 64), 32 atoms in the conventional cell
Cell: a = 6.013 Å, b = 12.191 Å, c = 8.191 Å
Cs ×8 at 0.5000 0.1648 0.5700; neighbours 10 O at 3.01–3.75 Å
Co ×8 at 0.5000 0.4521 0.6423; neighbours 4 O at 1.82–1.89 Å
O ×8 at 0.5000 0.1007 0.9247; neighbours 2 Co at 1.89 Å, 4 Cs at 3.01–3.11 Å
O ×8 at 0.2500 0.4104 0.7500; neighbours 2 Co at 1.82 Å, 6 Cs at 3.16–3.75 Å
Volume 75.1 Å³ per formula unit, formation energy -553 kJ/mol